Relaxed crystal structures (computed, ±0.7 kcal/mol per atom)

### Sr16Mn8O29
Space group P1 (No. 1), 53 atoms in the conventional cell
Cell: a = 6.804 Å, b = 10.203 Å, c = 10.755 Å, α = 90.13 °, β = 90.07 °, γ = 104.45 °
Sr ×1 at 0.2130 0.9323 0.9993; neighbours 9 O at 2.49–2.80 Å
Sr ×1 at 0.2296 0.9195 0.5009; neighbours 7 O at 2.42–2.62 Å
Sr ×1 at 0.0200 0.3163 0.2535; neighbours 8 O at 2.46–2.85 Å
Sr ×1 at 0.0387 0.3325 0.7567; neighbours 8 O at 2.46–2.71 Å
Sr ×1 at 0.2855 0.5822 0.9922; neighbours 8 O at 2.46–2.65 Å
Sr ×1 at 0.2872 0.5689 0.4982; neighbours 9 O at 2.51–2.82 Å
Sr ×1 at 0.5179 0.8131 0.2429; neighbours 8 O at 2.49–2.70 Å
Sr ×1 at 0.5408 0.8251 0.7485; neighbours 9 O at 2.51–2.79 Å
Sr ×1 at 0.4618 0.1680 0.2555; neighbours 8 O at 2.47–2.84 Å
Sr ×1 at 0.4819 0.1853 0.7575; neighbours 8 O at 2.48–2.72 Å
Sr ×1 at 0.7092 0.4287 0.5012; neighbours 9 O at 2.53–2.81 Å
Sr ×1 at 0.7312 0.4330 0.9955; neighbours 8 O at 2.47–2.70 Å
Sr ×1 at 0.9617 0.6660 0.2413; neighbours 8 O at 2.47–2.72 Å
Sr ×1 at 0.9657 0.6828 0.7474; neighbours 9 O at 2.50–2.77 Å
Sr ×1 at 0.7666 0.0750 0.5046; neighbours 7 O at 2.44–2.63 Å
Sr ×1 at 0.7904 0.0729 0.0028; neighbours 9 O at 2.51–2.81 Å
Mn ×1 at 0.0041 0.0012 0.7484; neighbours 5 O at 1.84–2.00 Å
Mn ×1 at 0.2436 0.2481 0.5004; neighbours 5 O at 1.92–2.00 Å
Mn ×1 at 0.2558 0.2532 0.9993; neighbours 5 O at 1.87–2.00 Å
Mn ×1 at 0.4987 0.4985 0.2469; neighbours 5 O at 1.86–2.00 Å
Mn ×1 at 0.5012 0.5025 0.7518; neighbours 6 O at 1.84–1.97 Å
Mn ×1 at 0.7480 0.7501 0.9992; neighbours 6 O at 1.84–1.99 Å
Mn ×1 at 0.7550 0.7504 0.4989; neighbours 5 O at 1.84–1.99 Å
Mn ×1 at 0.9963 0.9978 0.2530; neighbours 5 O at 1.91–2.02 Å
O ×1 at 0.2172 0.9104 0.2584; neighbours 1 Mn at 1.93 Å, 5 Sr at 2.49–2.80 Å
O ×1 at 0.0050 0.3201 0.5086; neighbours 1 Mn at 1.94 Å, 5 Sr at 2.53–2.78 Å
O ×1 at 0.2456 0.9306 0.7414; neighbours 1 Mn at 1.95 Å, 5 Sr at 2.51–2.78 Å
O ×1 at 0.0327 0.3391 0.0084; neighbours 1 Mn at 1.94 Å, 5 Sr at 2.47–2.80 Å
O ×1 at 0.2559 0.5656 0.2375; neighbours 1 Mn at 1.94 Å, 5 Sr at 2.47–2.81 Å
O ×1 at 0.2643 0.5814 0.7488; neighbours 1 Mn at 1.97 Å, 5 Sr at 2.50–2.72 Å
O ×1 at 0.0997 0.1011 0.3982; neighbours 2 Mn at 1.91 Å, 4 Sr at 2.49–2.85 Å
O ×1 at 0.1360 0.1320 0.8581; neighbours 2 Mn at 1.84–2.00 Å, 4 Sr at 2.52–2.76 Å
O ×1 at 0.1385 0.1383 0.1291; neighbours 2 Mn at 1.87–2.02 Å, 4 Sr at 2.54–2.67 Å
O ×1 at 0.5114 0.8317 0.9995; neighbours 1 Mn at 1.99 Å, 5 Sr at 2.49–2.71 Å
O ×1 at 0.5323 0.8357 0.4897; neighbours 1 Mn at 1.93 Å, 5 Sr at 2.42–2.82 Å
O ×1 at 0.3651 0.3667 0.6336; neighbours 2 Mn at 1.92 Å, 4 Sr at 2.54–2.69 Å
O ×1 at 0.3670 0.3687 0.3600; neighbours 2 Mn at 1.86–2.00 Å, 4 Sr at 2.55–2.72 Å
O ×1 at 0.3906 0.3884 0.8881; neighbours 2 Mn at 1.88–1.91 Å, 4 Sr at 2.52–2.71 Å
O ×1 at 0.6125 0.6118 0.1126; neighbours 2 Mn at 1.89–1.92 Å, 4 Sr at 2.51–2.69 Å
O ×1 at 0.6171 0.6174 0.6259; neighbours 2 Mn at 1.84–1.99 Å, 4 Sr at 2.55–2.65 Å
O ×1 at 0.6308 0.6345 0.8675; neighbours 2 Mn at 1.88 Å, 4 Sr at 2.53–2.70 Å
O ×1 at 0.6414 0.6388 0.3691; neighbours 2 Mn at 1.84–2.00 Å, 4 Sr at 2.53–2.72 Å
O ×1 at 0.4663 0.1647 0.5108; neighbours 1 Mn at 1.92 Å, 5 Sr at 2.44–2.79 Å
O ×1 at 0.4987 0.1825 0.0102; neighbours 1 Mn at 1.96 Å, 5 Sr at 2.51–2.80 Å
O ×1 at 0.8733 0.8763 0.8839; neighbours 2 Mn at 1.84–2.00 Å, 4 Sr at 2.56–2.66 Å
O ×1 at 0.8625 0.8656 0.1351; neighbours 2 Mn at 1.91 Å, 4 Sr at 2.55–2.74 Å
O ×1 at 0.8916 0.8887 0.6110; neighbours 2 Mn at 1.91 Å, 4 Sr at 2.54–2.75 Å
O ×1 at 0.7205 0.4094 0.2405; neighbours 1 Mn at 1.95 Å, 5 Sr at 2.46–2.81 Å
O ×1 at 0.7374 0.4250 0.7507; neighbours 1 Mn at 1.96 Å, 5 Sr at 2.46–2.70 Å
O ×1 at 0.9841 0.6749 0.9975; neighbours 1 Mn at 1.95 Å, 5 Sr at 2.46–2.70 Å
O ×1 at 0.7551 0.0653 0.2606; neighbours 1 Mn at 1.93 Å, 5 Sr at 2.47–2.78 Å
O ×1 at 0.9956 0.6778 0.4908; neighbours 1 Mn at 1.96 Å, 5 Sr at 2.51–2.79 Å
O ×1 at 0.7805 0.0886 0.7423; neighbours 1 Mn at 1.95 Å, 5 Sr at 2.48–2.81 Å
Volume 723.0 Å³ per formula unit, formation energy −3404 kcal/mol

### SrMn2O11
Space group P2_13 (No. 198), 56 atoms in the conventional cell
Cell: a = 9.398 Å
Sr ×4 at 0.7472 0.2472 0.2528; neighbours 7 O at 2.44–2.62 Å
Mn ×4 at 0.9958 0.4958 0.0042; neighbours 4 O at 1.61 Å
Mn ×4 at 0.4604 0.9604 0.5396; neighbours 4 O at 1.58–1.62 Å
O ×4 at 0.8969 0.3969 0.1031; neighbours 1 Mn at 1.61 Å, 1 Sr at 2.44 Å
O ×4 at 0.3631 0.8631 0.6369; neighbours 1 Mn at 1.58 Å
O ×12 at 0.3810 0.4346 0.6004; neighbours 1 Mn at 1.61 Å, 1 Sr at 2.53 Å
O ×12 at 0.3740 0.4238 0.9279; neighbours 1 Mn at 1.62 Å, 1 Sr at 2.62 Å
O ×12 at 0.2359 0.2886 0.3602; neighbours 2 O at 1.44 Å
Volume 207.5 Å³ per formula unit, formation energy −314 kcal/mol

### Sr3Mn4O12
Space group P-3m1 (No. 164), 19 atoms in the conventional cell
Cell: a = 5.388 Å, c = 9.075 Å
Sr ×1 at 0.0000 0.0000 0.5000; neighbours 12 O at 2.69–2.83 Å
Sr ×2 at 0.3333 0.6667 0.2442; neighbours 12 O at 2.70–2.79 Å
Mn ×2 at 0.3333 0.6667 0.8896; neighbours 6 O at 1.85–1.89 Å, 1 Mn at 2.51 Å
Mn ×2 at 0.3333 0.6667 0.6131; neighbours 6 O at 1.86 Å, 1 Mn at 2.51 Å
O ×3 at 0.0000 0.5000 0.5000; neighbours 2 Mn at 1.86 Å, 4 Sr at 2.69–2.79 Å
O ×6 at 0.1829 0.8171 0.7494; neighbours 2 Mn at 1.87–1.89 Å, 3 Sr at 2.70–2.83 Å
O ×3 at 0.5000 0.5000 0.0000; neighbours 2 Mn at 1.85 Å, 2 Sr at 2.71 Å
Volume 228.2 Å³ per formula unit, formation energy −946 kcal/mol

### Sr2Mn2O5
Space group Pbam (No. 55), 18 atoms in the conventional cell
Cell: a = 5.502 Å, b = 10.730 Å, c = 3.803 Å
Sr ×4 at 0.7112 0.3649 0.0000; neighbours 10 O at 2.56–2.82 Å
Mn ×4 at 0.7388 0.1221 0.5000; neighbours 5 O at 1.87–2.05 Å
O ×2 at 0.0000 0.0000 0.5000; neighbours 2 Mn at 1.94 Å, 4 Sr at 2.66 Å
O ×4 at 0.4668 0.2262 0.5000; neighbours 2 Mn at 1.87–2.05 Å, 4 Sr at 2.56–2.76 Å
O ×4 at 0.7095 0.1022 0.0000; neighbours 2 Mn at 1.92 Å, 4 Sr at 2.58–2.82 Å
Volume 112.3 Å³ per formula unit, formation energy −546 kcal/mol


Sr2Mn2O5
Space group Cmmm (No. 65), 18 atoms in the conventional cell
Cell: a = 7.711 Å, b = 8.126 Å, c = 3.647 Å
Sr ×4 at 0.2500 0.7500 0.5000; neighbours 10 O at 2.66–2.80 Å
Mn ×2 at 0.5000 0.0000 0.0000; neighbours 4 O at 1.86 Å
Mn ×2 at 0.5000 0.5000 0.0000; neighbours 6 O at 1.82–2.20 Å
O ×2 at 0.5000 0.5000 0.5000; neighbours 2 Mn at 1.82 Å, 4 Sr at 2.80 Å
O ×4 at 0.2572 0.0000 0.0000; neighbours 2 Mn at 1.87–1.98 Å, 4 Sr at 2.73 Å
O ×4 at 0.0000 0.2712 0.0000; neighbours 2 Mn at 1.86–2.20 Å, 4 Sr at 2.66 Å
Volume 114.3 Å³ per formula unit, formation energy -532 kcal/mol

SrMnO3
Space group P6_3/mmc (No. 194), 30 atoms in the conventional cell
Cell: a = 5.409 Å, c = 13.347 Å
Sr ×2 at 0.0000 0.0000 0.7500; neighbours 12 O at 2.71–2.73 Å
Sr ×4 at 0.6667 0.3333 0.9113; neighbours 12 O at 2.71–2.77 Å
Mn ×2 at 0.0000 0.0000 0.0000; neighbours 6 O at 1.89 Å
Mn ×4 at 0.6667 0.3333 0.1565; neighbours 6 O at 1.87–1.90 Å, 1 Mn at 2.50 Å
O ×6 at 0.4864 0.9728 0.7500; neighbours 2 Mn at 1.90 Å, 4 Sr at 2.71–2.74 Å
O ×12 at 0.1644 0.3288 0.9186; neighbours 2 Mn at 1.87 Å, 4 Sr at 2.71–2.77 Å
Volume 56.4 Å³ per formula unit, formation energy -294 kcal/mol
Same arrangement of atoms: BaTcO3, BaRuO3, BaSiO3, BaTiO3

Sr13Mn8O30
Space group P1 (No. 1), 51 atoms in the conventional cell
Cell: a = 8.221 Å, b = 9.333 Å, c = 10.177 Å, α = 87.64 °, β = 84.98 °, γ = 86.02 °
Sr ×1 at 0.0901 0.1854 0.4953; neighbours 9 O at 2.43–3.21 Å
Sr ×1 at 0.9633 0.2868 0.0082; neighbours 7 O at 2.43–3.22 Å
Sr ×1 at 0.1211 0.9592 0.2043; neighbours 6 O at 2.38–2.71 Å
Sr ×1 at 0.1164 0.5303 0.7329; neighbours 6 O at 2.38–3.20 Å
Sr ×1 at 0.1786 0.6267 0.3961; neighbours 6 O at 2.39–2.68 Å
Sr ×1 at 0.3901 0.9076 0.5455; neighbours 7 O at 2.41–3.18 Å
Sr ×1 at 0.4898 0.5824 0.0664; neighbours 9 O at 2.41–3.33 Å
Sr ×1 at 0.7094 0.0652 0.2028; neighbours 7 O at 2.38–3.21 Å
Sr ×1 at 0.7674 0.3659 0.6910; neighbours 7 O at 2.36–2.56 Å
Sr ×1 at 0.8488 0.4378 0.3503; neighbours 6 O at 2.39–2.75 Å
Sr ×1 at 0.8020 0.0129 0.8303; neighbours 7 O at 2.40–2.90 Å
Sr ×1 at 0.9266 0.7363 0.0365; neighbours 8 O at 2.49–3.15 Å
Sr ×1 at 0.8595 0.8713 0.5177; neighbours 7 O at 2.34–2.76 Å
Mn ×1 at 0.2291 0.3271 0.2319; neighbours 5 O at 1.78–1.97 Å
Mn ×1 at 0.2232 0.1725 0.7830; neighbours 4 O at 1.82–1.94 Å, 1 Mn at 2.71 Å
Mn ×1 at 0.4776 0.2489 0.4594; neighbours 5 O at 1.87–2.11 Å
Mn ×1 at 0.4038 0.2178 0.9863; neighbours 4 O at 1.83–1.92 Å, 1 Mn at 2.71 Å
Mn ×1 at 0.4570 0.9160 0.0159; neighbours 5 O at 1.83–2.10 Å
Mn ×1 at 0.5251 0.5906 0.5292; neighbours 5 O at 1.77–1.92 Å
Mn ×1 at 0.6619 0.7346 0.2878; neighbours 5 O at 1.77–1.88 Å
Mn ×1 at 0.7100 0.7096 0.7785; neighbours 5 O at 1.77–2.23 Å
O ×1 at 0.8537 0.8341 0.2724; neighbours 1 Mn at 1.88 Å, 4 Sr at 2.50–2.61 Å
O ×1 at 0.9224 0.7618 0.7653; neighbours 1 Mn at 1.84 Å, 4 Sr at 2.57–2.76 Å
O ×1 at 0.1274 0.4970 0.1940; neighbours 1 Mn at 1.78 Å, 5 Sr at 2.51–3.28 Å
O ×1 at 0.3031 0.3631 0.3892; neighbours 2 Mn at 1.81–1.90 Å, 2 Sr at 2.60–2.63 Å
O ×1 at 0.1335 0.9068 0.4482; neighbours 5 Sr at 2.34–2.68 Å
O ×1 at 0.3253 0.0541 0.9130; neighbours 3 Mn at 1.90–1.96 Å
O ×1 at 0.4231 0.3391 0.1249; neighbours 2 Mn at 1.86 Å, 1 Sr at 2.41 Å
O ×1 at 0.3004 0.1258 0.2727; neighbours 1 O at 1.44 Å, 1 Mn at 1.97 Å, 2 Sr at 2.38–2.78 Å
O ×1 at 0.2919 0.7942 0.0506; neighbours 1 Mn at 1.83 Å, 3 Sr at 2.48–3.10 Å
O ×1 at 0.3326 0.1535 0.6164; neighbours 2 Mn at 1.86–2.11 Å, 2 Sr at 2.43 Å
O ×1 at 0.2366 0.3295 0.8997; neighbours 2 Mn at 1.92–1.94 Å, 2 Sr at 2.47–2.67 Å
O ×1 at 0.3236 0.6418 0.5958; neighbours 1 Mn at 1.77 Å, 3 Sr at 2.38–2.60 Å
O ×1 at 0.7176 0.4132 0.9338; neighbours 1 O at 1.52 Å, 3 Sr at 2.43–2.67 Å
O ×1 at 0.7224 0.6626 0.4536; neighbours 2 Mn at 1.88 Å, 2 Sr at 2.46–2.50 Å
O ×1 at 0.6763 0.1155 0.4645; neighbours 1 O at 1.49 Å, 1 Mn at 1.99 Å, 3 Sr at 2.71–3.18 Å
O ×1 at 0.4417 0.0991 0.3466; neighbours 1 O at 1.44 Å, 1 Mn at 1.90 Å, 3 Sr at 2.54–3.21 Å
O ×1 at 0.5553 0.8597 0.1773; neighbours 2 Mn at 1.82–1.93 Å, 2 Sr at 2.41–2.97 Å
O ×1 at 0.5987 0.5808 0.6989; neighbours 2 Mn at 1.82–1.88 Å, 1 Sr at 2.36 Å
O ×1 at 0.5952 0.4036 0.5005; neighbours 2 Mn at 1.83–1.87 Å, 2 Sr at 2.50 Å
O ×1 at 0.7364 0.5932 0.1834; neighbours 1 Mn at 1.77 Å, 3 Sr at 2.39–2.49 Å
O ×1 at 0.4641 0.6635 0.3602; neighbours 2 Mn at 1.88–1.92 Å, 3 Sr at 2.39–3.10 Å
O ×1 at 0.5855 0.0953 0.9995; neighbours 2 Mn at 1.83–2.03 Å, 2 Sr at 2.38–2.47 Å
O ×1 at 0.6303 0.8611 0.6885; neighbours 1 Mn at 1.77 Å, 3 Sr at 2.45–2.62 Å
O ×1 at 0.6550 0.7825 0.9374; neighbours 2 Mn at 1.79–2.10 Å, 3 Sr at 2.53–2.69 Å
O ×1 at 0.9311 0.0236 0.0322; neighbours 5 Sr at 2.40–2.68 Å
O ×1 at 0.7927 0.1379 0.5647; neighbours 1 O at 1.49 Å, 4 Sr at 2.52–2.90 Å
O ×1 at 0.9985 0.4560 0.5424; neighbours 5 Sr at 2.39–2.64 Å
O ×1 at 0.8365 0.5215 0.8774; neighbours 1 O at 1.52 Å, 1 Mn at 2.23 Å, 5 Sr at 2.56–3.33 Å
O ×1 at 0.0233 0.2380 0.2460; neighbours 1 Mn at 1.93 Å, 5 Sr at 2.49–3.21 Å
O ×1 at 0.0090 0.2071 0.7535; neighbours 1 Mn at 1.82 Å, 5 Sr at 2.51–3.20 Å
Volume 775.5 Å³ per formula unit, formation energy -2705 kcal/mol

Sr7Mn4O15
Space group P2_1/c (No. 14), 52 atoms in the conventional cell
Cell: a = 6.794 Å, b = 9.584 Å, c = 10.323 Å, β = 91.92 °
Sr ×4 at 0.6782 0.5027 0.8323; neighbours 10 O at 2.51–3.10 Å
Sr ×2 at 0.0000 0.5000 0.5000; neighbours 10 O at 2.61–3.04 Å
Sr ×4 at 0.8527 0.6494 0.1964; neighbours 10 O at 2.45–2.83 Å
Sr ×4 at 0.4972 0.6869 0.4657; neighbours 8 O at 2.40–2.70 Å
Mn ×4 at 0.2799 0.6681 0.7213; neighbours 6 O at 1.82–2.06 Å, 1 Mn at 2.56 Å
Mn ×4 at 0.0754 0.6670 0.9254; neighbours 6 O at 1.82–2.02 Å, 1 Mn at 2.56 Å
O ×4 at 0.5259 0.7464 0.7128; neighbours 1 Mn at 1.84 Å, 5 Sr at 2.45–2.85 Å
O ×4 at 0.3403 0.5175 0.6233; neighbours 1 Mn at 1.82 Å, 5 Sr at 2.44–3.10 Å
O ×2 at 0.0000 0.5000 0.0000; neighbours 2 Mn at 1.86 Å, 4 Sr at 2.70–2.74 Å
O ×4 at 0.1844 0.7237 0.0835; neighbours 2 Mn at 1.85 Å, 4 Sr at 2.51–3.04 Å
O ×4 at 0.3380 0.5809 0.8851; neighbours 2 Mn at 1.91–2.02 Å, 4 Sr at 2.51–3.03 Å
O ×4 at 0.8370 0.7460 0.9521; neighbours 1 Mn at 1.82 Å, 5 Sr at 2.40–2.84 Å
O ×4 at 0.0067 0.8993 0.2526; neighbours 2 Mn at 1.94–2.00 Å, 4 Sr at 2.58–2.78 Å
O ×4 at 0.1789 0.8257 0.8379; neighbours 2 Mn at 1.91–2.06 Å, 4 Sr at 2.50–2.68 Å
Volume 335.9 Å³ per formula unit, formation energy -1634 kcal/mol